# Crystal structure (computed, from a machine-learned potential, ±0.7 kcal/mol per atom)

### ZnFeO2F5
Space group Imma (No. 74), 36 atoms in the conventional cell
Cell: a = 7.421 Å, b = 10.836 Å, c = 6.214 Å
Zn ×4; neighbours 4 F at 1.93 Å
Fe ×4; neighbours 6 F at 1.92–1.96 Å
O ×8; neighbours 1 O at 1.20 Å
F ×4; neighbours 2 Fe at 1.96 Å
F ×16; neighbours 1 Fe at 1.92 Å, 1 Zn at 1.93 Å
Volume 124.9 Å³ per formula unit, formation energy -400 kcal/mol